Crystal structure (calculated, from a machine-learned potential, ±0.05 eV/atom)

Li2MnN
Space group P6/mmm (No. 191), 4 atoms in the conventional cell
Cell: a = 3.674 Å, c = 3.882 Å
Li ×2 at 0.3333 0.6667 0.0000; neighbours 3 N at 2.12 Å
Mn ×1 at 0.0000 0.0000 0.5000; neighbours 2 N at 1.94 Å
N ×1 at 0.0000 0.0000 0.0000; neighbours 2 Mn at 1.94 Å, 6 Li at 2.12 Å
Volume 45.4 Å³ per formula unit, formation energy -0.397 eV/atom
Same arrangement of atoms: Li2FeN